Polymorphs of Li3NiOF3 (calculated, ±5 kJ/mol)

1) C2/m, 67.6 Å³ per formula unit, relative energy 30.5 kJ/mol
   Li: 2 to 6 F at 1.95–2.15 Å, 0 to 4 O at 1.97–2.06 Å
   Ni: 3 O at 1.97–2.01 Å, 3 F at 2.12–2.14 Å
   O: 3 Ni at 1.97–2.01 Å, 3 Li at 1.97–2.06 Å
   F: 4 to 6 Li at 1.95–2.15 Å, 0 to 2 Ni at 2.12–2.14 Å

2) P4/mmm, 66.4 Å³ per formula unit, relative energy 0.0 kJ/mol
   Li: 5 to 6 F at 1.95–2.02 Å, 0 to 1 O at 2.06 Å
   Ni: 4 O at 2.02 Å, 2 F at 2.12 Å
   O: 4 Ni at 2.02 Å, 2 Li at 2.06 Å
   F: 5 to 6 Li at 1.95–2.02 Å, 0 to 1 Ni at 2.12 Å

Polymorphs of Li3NiSiO5 (±6 kJ/mol)

1) Pna2_1, 100.0 Å³ per formula unit, energy above the lowest 9.4 kJ/mol
   Li: 4 O at 1.88–2.05 Å
   Si: 4 O at 1.60–1.68 Å
   Ni: 4 O at 1.82–1.88 Å
   O: 0 to 2 Ni at 1.82–1.88 Å, 2 to 3 Li at 1.88–2.05 Å, 0 to 1 Si at 1.60–1.68 Å

2) P-1, 77.5 Å³ per formula unit, energy above the lowest 15.7 kJ/mol
   Li: 6 O at 1.94–2.18 Å
   Si: 6 O at 1.68–2.07 Å
   Ni: 6 O at 1.87–2.14 Å
   O: 1 to 2 Si at 1.68–2.07 Å, 1 to 2 Ni at 1.87–2.14 Å, 3 to 4 Li at 1.94–2.18 Å

3) P-1, 77.6 Å³ per formula unit, energy above the lowest 0.0 kJ/mol
   Li: 6 O at 1.96–2.28 Å
   Si: 6 O at 1.79–1.81 Å
   Ni: 6 O at 1.87–2.05 Å
   O: 1 to 2 Si at 1.79–1.81 Å, 0 to 2 Ni at 1.87–2.05 Å, 3 to 4 Li at 1.96–2.28 Å